## Relaxed crystal structures (computed, from a machine-learned potential, ±0.05 eV per atom)

### V2O5
Space group P2/c (No. 13), 98 atoms in the conventional cell
Cell: a = 15.154 Å, b = 4.322 Å, c = 20.668 Å, β = 108.37 °
V ×4 at 0.5677 0.1172 0.6539; neighbours 5 O at 1.58–2.01 Å
V ×4 at 0.6434 0.1295 0.8173; neighbours 5 O at 1.59–2.73 Å
V ×4 at 0.5949 0.8888 0.5185; neighbours 5 O at 1.58–1.96 Å
V ×4 at 0.8008 0.1116 0.9717; neighbours 5 O at 1.58–2.02 Å
V ×4 at 0.7792 0.1102 0.6098; neighbours 5 O at 1.58–2.07 Å
V ×4 at 0.9051 0.2315 0.7686; neighbours 4 O at 1.58–1.79 Å
V ×4 at 0.0111 0.1104 0.9315; neighbours 5 O at 1.58–2.02 Å
O ×4 at 0.5032 0.9933 0.9422; neighbours 3 V at 1.82–2.01 Å
O ×4 at 0.5386 0.0170 0.8285; neighbours 2 V at 1.74–1.81 Å
O ×4 at 0.5657 0.4834 0.6512; neighbours 1 V at 1.58 Å
O ×4 at 0.6435 0.4969 0.8192; neighbours 2 V at 1.59–2.73 Å
O ×4 at 0.6470 0.0237 0.7351; neighbours 2 V at 1.78 Å
O ×4 at 0.7417 0.0075 0.8874; neighbours 2 V at 1.75–1.80 Å
O ×4 at 0.7984 0.4780 0.9722; neighbours 1 V at 1.58 Å
O ×4 at 0.5965 0.5231 0.5152; neighbours 1 V at 1.58 Å
O ×4 at 0.6610 0.0010 0.6117; neighbours 3 V at 1.87–1.95 Å
O ×4 at 0.7059 0.0047 0.5096; neighbours 3 V at 1.82–2.07 Å
O ×4 at 0.9197 0.0048 0.9710; neighbours 3 V at 1.86–2.02 Å
O ×4 at 0.8365 0.4834 0.7809; neighbours 1 V at 1.58 Å
O ×4 at 0.7804 0.4766 0.6109; neighbours 1 V at 1.58 Å
O ×4 at 0.8442 0.0100 0.6952; neighbours 2 V at 1.78 Å
O ×4 at 0.9504 0.0114 0.8449; neighbours 2 V at 1.78 Å
O ×4 at 0.0107 0.4769 0.9307; neighbours 1 V at 1.58 Å
O ×4 at 0.8695 0.0031 0.5693; neighbours 3 V at 1.87–2.02 Å
O ×2 at 0.0000 0.4182 0.7500; neighbours 2 V at 1.79 Å
Volume 91.8 Å³ per formula unit, formation energy -16.07 eV per formula unit

### CuVP2O8
Space group P2_1/m (No. 11), 24 atoms in the conventional cell
Cell: a = 4.736 Å, b = 5.779 Å, c = 9.669 Å, β = 92.61 °
V ×2 at 0.4314 0.7500 0.2176; neighbours 6 O at 1.89–2.03 Å
Cu ×2 at 0.8958 0.2500 0.2861; neighbours 4 O at 1.87–2.00 Å
P ×2 at 0.4039 0.2500 0.0879; neighbours 4 O at 1.50–1.57 Å
P ×2 at 0.8790 0.7500 0.4042; neighbours 4 O at 1.49–1.56 Å
O ×2 at 0.6810 0.7500 0.0663; neighbours 1 P at 1.53 Å, 1 V at 1.92 Å
O ×2 at 0.7198 0.2500 0.1090; neighbours 1 P at 1.50 Å, 1 Cu at 1.87 Å
O ×4 at 0.2712 0.0340 0.1585; neighbours 1 P at 1.57 Å, 1 V at 1.89 Å
O ×4 at 0.7096 0.9489 0.3297; neighbours 1 P at 1.56 Å, 1 Cu at 2.00 Å, 1 V at 2.03 Å
O ×2 at 0.1875 0.7500 0.3675; neighbours 1 P at 1.52 Å, 1 V at 1.89 Å
O ×2 at 0.1474 0.2500 0.4423; neighbours 1 P at 1.49 Å, 1 Cu at 1.88 Å
Volume 132.2 Å³ per formula unit, formation energy -26.39 eV per formula unit

### NdH12N3O15
Space group P1 (No. 1), 62 atoms in the conventional cell
Cell: a = 7.055 Å, b = 9.097 Å, c = 11.448 Å, α = 88.57 °, β = 77.27 °, γ = 75.27 °
Nd: neighbours 7 to 8 O at 2.18–2.65 Å
H: neighbours 1 O at 0.96–1.02 Å
N: neighbours 2 to 3 O at 1.15–1.49 Å
O: neighbours 0 to 2 H at 0.96–1.02 Å, 0 to 1 Nd at 2.18–2.65 Å, 0 to 1 N at 1.15–1.49 Å, 0 to 1 O at 1.21 Å
Volume 346.3 Å³ per formula unit, formation energy -29.31 eV per formula unit

### Hf3Sn
Space group P6_3/mmc (No. 194), 8 atoms in the conventional cell
Cell: a = 6.219 Å, c = 5.062 Å
Hf ×6 at 0.3337 0.1669 0.7500; neighbours 4 Sn at 3.10 Å, 8 Hf at 3.10 Å
Sn ×2 at 0.6667 0.3333 0.2500; neighbours 12 Hf at 3.10 Å
Volume 84.8 Å³ per formula unit, formation energy -1.32 eV per formula unit
Same arrangement of atoms: Ti3Pb, Pm3Tm, Ba3Bi, Dy3Y

### LiYAu2
Space group Fm-3m (No. 225), 16 atoms in the conventional cell
Cell: a = 6.770 Å
Li ×4 at 0.5000 0.5000 0.5000; neighbours 8 Au at 2.93 Å, 6 Y at 3.39 Å
Y ×4 at 0.5000 0.5000 0.0000; neighbours 8 Au at 2.93 Å, 6 Li at 3.39 Å
Au ×8 at 0.2500 0.2500 0.7500; neighbours 4 Li at 2.93 Å, 4 Y at 2.93 Å, 6 Au at 3.39 Å
Volume 77.6 Å³ per formula unit, formation energy -2.52 eV per formula unit
Same arrangement of atoms: MgHo2Tc, ZrPt2Zn, ZrTaTc2, TiFe2Ga

### CdCr2H14N4O8
Space group C2/m (No. 12), 58 atoms in the conventional cell
Cell: a = 12.710 Å, b = 5.994 Å, c = 7.571 Å, β = 110.60 °
Cr ×4 at 0.1604 0.5000 0.2199; neighbours 4 O at 1.63–1.66 Å
Cd ×2 at 0.0000 0.0000 0.0000; neighbours 2 N at 2.21 Å, 4 O at 2.36 Å
H ×4 at 0.4245 0.5000 0.3050; neighbours 1 N at 1.02 Å
H ×8 at 0.0444 0.8632 0.3598; neighbours 1 N at 1.02 Å
H ×4 at 0.4047 0.0000 0.2294; neighbours 1 N at 1.02 Å
H ×4 at 0.3551 0.0000 0.4061; neighbours 1 N at 1.03 Å
H ×8 at 0.2835 0.8638 0.2030; neighbours 1 N at 1.03 Å
N ×4 at 0.0017 0.0000 0.2923; neighbours 3 H at 1.02 Å, 1 Cd at 2.21 Å
N ×4 at 0.3327 0.0000 0.2612; neighbours 4 H at 1.02 Å
O ×8 at 0.1423 0.7261 0.0855; neighbours 1 Cr at 1.66 Å, 1 Cd at 2.36 Å
O ×4 at 0.0713 0.5000 0.3353; neighbours 1 Cr at 1.66 Å
O ×4 at 0.2888 0.5000 0.3708; neighbours 1 Cr at 1.63 Å
Volume 269.9 Å³ per formula unit, formation energy -26.32 eV per formula unit